Crystal structures (calculated, ±1.2 kcal/mol per atom)

RbEuPO4
Space group Pnma (No. 62), 28 atoms in the conventional cell
Cell: a = 7.477 Å, b = 5.566 Å, c = 9.704 Å
Rb ×4; neighbours 11 O at 2.76–3.41 Å
Eu ×4; neighbours 9 O at 2.57–3.01 Å
P ×4; neighbours 4 O at 1.54 Å
O ×4; neighbours 1 P at 1.55 Å, 2 Eu at 2.57–2.78 Å, 3 Rb at 2.82–3.00 Å
O ×4; neighbours 1 P at 1.54 Å, 3 Eu at 2.63–3.01 Å, 2 Rb at 2.76–3.41 Å
O ×8; neighbours 1 P at 1.54 Å, 2 Eu at 2.61–2.64 Å, 3 Rb at 2.87–3.08 Å
Volume 101.0 Å³ per formula unit, formation energy -481 kcal/mol

LiTm2Ir
Space group Fm-3m (No. 225), 16 atoms in the conventional cell
Cell: a = 6.805 Å
Li ×4; neighbours 8 Tm at 2.95 Å
Tm ×8; neighbours 4 Ir at 2.95 Å, 4 Li at 2.95 Å, 6 Tm at 3.40 Å
Ir ×4; neighbours 8 Tm at 2.95 Å
Volume 78.8 Å³ per formula unit, formation energy -53 kcal/mol

Na2H3P2S2O4
Space group P-1 (No. 2), 52 atoms in the conventional cell
Cell: a = 7.714 Å, b = 8.472 Å, c = 13.162 Å, α = 80.26 °, β = 73.89 °, γ = 70.09 °
Na ×2; neighbours 2 O at 2.37–2.55 Å, 2 H at 2.45 Å, 3 S at 2.92–3.07 Å
Na ×2; neighbours 3 O at 2.23–2.68 Å, 3 S at 2.83–3.23 Å
Na ×2; neighbours 3 O at 2.26–2.74 Å, 3 S at 2.84–3.39 Å
Na ×2; neighbours 3 O at 2.25–2.35 Å, 1 S at 2.79 Å
P ×2; neighbours 3 O at 1.48–1.62 Å, 1 S at 1.95 Å
P ×2; neighbours 3 O at 1.49–1.61 Å, 1 S at 1.97 Å
P ×2; neighbours 3 O at 1.50–1.62 Å, 1 S at 1.94 Å
P ×2; neighbours 3 O at 1.50–1.62 Å, 1 S at 1.93 Å
H ×2
H ×2
H ×2; neighbours 1 Na at 2.46 Å
H ×2
H ×2; neighbours 1 Na at 2.45 Å
H ×2
S ×2; neighbours 1 P at 1.93 Å, 1 Na at 2.83 Å
S ×2; neighbours 1 P at 1.95 Å, 3 Na at 2.79–3.32 Å
S ×2; neighbours 1 P at 1.97 Å, 4 Na at 2.92–3.39 Å
S ×2; neighbours 1 P at 1.94 Å, 2 Na at 2.84–3.07 Å
O ×2; neighbours 2 P at 1.62 Å, 1 Na at 2.74 Å
O ×2; neighbours 1 P at 1.49 Å, 2 Na at 2.25–2.34 Å
O ×2; neighbours 1 P at 1.48 Å, 2 Na at 2.23–2.26 Å
O ×2; neighbours 2 P at 1.61 Å
O ×2; neighbours 2 P at 1.60–1.62 Å
O ×2; neighbours 1 P at 1.50 Å, 3 Na at 2.34–2.68 Å
O ×2; neighbours 1 P at 1.50 Å, 3 Na at 2.35–2.55 Å
O ×2; neighbours 2 P at 1.61 Å
Volume 193.6 Å³ per formula unit, formation energy -430 kcal/mol

MnAlF5
Space group Immm (No. 71), 14 atoms in the conventional cell
Cell: a = 3.571 Å, b = 6.231 Å, c = 7.565 Å
Mn ×2; neighbours 6 F at 2.01–2.21 Å
Al ×2; neighbours 6 F at 1.77–1.82 Å
F ×4; neighbours 1 Al at 1.82 Å, 2 Mn at 2.21 Å
F ×4; neighbours 1 Al at 1.77 Å, 1 Mn at 2.01 Å
F ×2; neighbours 2 Al at 1.79 Å
Volume 84.2 Å³ per formula unit, formation energy -567 kcal/mol

NaAl2H18N4S4ClO18
Space group I4_1/acd (No. 142), 384 atoms in the conventional cell
Cell: a = 17.881 Å, c = 11.314 Å
Na ×8; neighbours 4 O at 2.30 Å, 2 Cl at 2.83 Å
Al ×16; neighbours 6 O at 1.87–1.91 Å
H ×32; neighbours 1 N at 1.03 Å
H ×32; neighbours 1 N at 1.03 Å
H ×32; neighbours 1 N at 1.03 Å
H ×32; neighbours 1 N at 1.02 Å
H ×16; neighbours 1 O at 0.97 Å
S ×32; neighbours 4 O at 1.44–1.51 Å
N ×32; neighbours 4 H at 1.02 Å
Cl ×8; neighbours 2 Na at 2.83 Å
O ×32; neighbours 1 S at 1.51 Å, 1 Al at 1.91 Å
O ×32; neighbours 1 S at 1.45 Å
O ×32; neighbours 1 S at 1.48 Å, 1 Al at 1.91 Å
O ×32; neighbours 1 S at 1.44 Å, 1 Na at 2.30 Å
O ×16; neighbours 1 H at 0.97 Å, 2 Al at 1.87 Å
Volume 452.2 Å³ per formula unit, formation energy -1529 kcal/mol

Ta4CoTe4
Space group Pbam (No. 55), 36 atoms in the conventional cell
Cell: a = 10.423 Å, b = 18.164 Å, c = 4.761 Å
Ta ×4; neighbours 2 Co at 2.59 Å, 4 Te at 2.82–2.90 Å, 6 Ta at 2.95–3.27 Å
Ta ×4; neighbours 2 Co at 2.60 Å, 4 Te at 2.83–2.90 Å, 6 Ta at 2.96–3.27 Å
Ta ×4; neighbours 2 Co at 2.60 Å, 4 Te at 2.84–2.90 Å, 6 Ta at 2.95–3.26 Å
Ta ×4; neighbours 2 Co at 2.58 Å, 4 Te at 2.83–2.89 Å, 6 Ta at 2.96–3.26 Å
Co ×4; neighbours 2 Co at 2.38 Å, 8 Ta at 2.58–2.60 Å
Te ×4; neighbours 4 Ta at 2.83–2.90 Å
Te ×4; neighbours 4 Ta at 2.82–2.89 Å
Te ×4; neighbours 4 Ta at 2.84–2.90 Å
Te ×4; neighbours 4 Ta at 2.83–2.90 Å
Volume 225.3 Å³ per formula unit, formation energy -89 kcal/mol

---

Crystal structure (±0.03 eV per atom)

### Cs2HgInF6
Space group Fm-3m (No. 225), 40 atoms in the conventional cell
Cell: a = 9.186 Å
Cs ×8 at 0.7500 0.2500 0.2500
In ×4 at 0.0000 0.5000 0.0000
Hg ×4 at 0.0000 0.0000 0.0000
F ×24 at 0.0000 0.5000 0.2255
Volume 193.8 Å³ per formula unit, formation energy -24.81 eV per formula unit
Same arrangement of atoms: Ba2YReO6, Ba2HoRuO6, Ba2ScReO6, Cs2KPrBr6